Crystal structure (calculated, ±5 kJ/mol per atom)

CaMg14B
Space group P1 (No. 1), 16 atoms in the conventional cell
Cell: a = 6.052 Å, b = 6.959 Å, c = 9.597 Å, α = 88.26 °, β = 88.47 °, γ = 69.12 °
Ca ×1 at 0.8681 0.8888 0.8780; neighbours 14 Mg at 3.17–3.87 Å
Mg ×1 at 0.4276 0.7451 0.9063; neighbours 7 Mg at 2.92–3.52 Å, 2 Ca at 3.17–3.19 Å
Mg ×1 at 0.0432 0.9415 0.3745; neighbours 1 B at 2.34 Å, 8 Mg at 3.01–3.27 Å
Mg ×1 at 0.3523 0.3457 0.8632; neighbours 9 Mg at 2.93–3.35 Å, 2 Ca at 3.58–3.87 Å
Mg ×1 at 0.3102 0.2757 0.3733; neighbours 1 B at 2.59 Å, 10 Mg at 2.97–3.39 Å
Mg ×1 at 0.8521 0.3921 0.8406; neighbours 8 Mg at 2.92–3.39 Å, 2 Ca at 3.48–3.52 Å
Mg ×1 at 0.7814 0.3994 0.3620; neighbours 1 B at 2.31 Å, 7 Mg at 2.90–3.26 Å
Mg ×1 at 0.2091 0.5980 0.5921; neighbours 1 B at 2.47 Å, 7 Mg at 3.01–3.39 Å, 1 Ca at 3.60 Å
Mg ×1 at 0.1707 0.6093 0.1572; neighbours 1 B at 2.41 Å, 7 Mg at 2.97–3.49 Å, 1 Ca at 3.42 Å
Mg ×1 at 0.6756 0.7314 0.5695; neighbours 1 B at 2.45 Å, 8 Mg at 2.98–3.52 Å, 1 Ca at 3.55 Å
Mg ×1 at 0.6320 0.8173 0.2332; neighbours 1 B at 2.47 Å, 8 Mg at 2.96–3.52 Å, 1 Ca at 3.75 Å
Mg ×1 at 0.6677 0.1893 0.6075; neighbours 9 Mg at 2.93–3.21 Å, 1 Ca at 3.26 Å
Mg ×1 at 0.6418 0.2469 0.1139; neighbours 8 Mg at 2.90–3.24 Å, 1 Ca at 3.31 Å
Mg ×1 at 0.2143 0.0731 0.6563; neighbours 9 Mg at 3.07–3.39 Å, 1 Ca at 3.48 Å
Mg ×1 at 0.1809 0.1153 0.0914; neighbours 9 Mg at 3.05–3.49 Å, 1 Ca at 3.58 Å
B ×1 at 0.9729 0.6311 0.3810; neighbours 7 Mg at 2.31–2.59 Å
Volume 377.4 Å³ per formula unit, formation energy 207 kJ/mol